# Crystal structures (computed, ±3 kJ/mol per atom)

### Na2CaGe6O14
Space group C2 (No. 5), 46 atoms in the conventional cell
Cell: a = 14.008 Å, b = 8.189 Å, c = 4.822 Å, β = 90.15 °
Na ×4 at 0.2102 0.7890 0.4976; neighbours 8 O at 2.41–2.90 Å
Ca ×2 at 0.0000 0.4161 0.5000; neighbours 8 O at 2.40–2.69 Å
Ge ×4 at 0.8764 0.1247 0.9955; neighbours 4 O at 1.74–1.77 Å
Ge ×2 at 0.0000 0.7552 0.0000; neighbours 4 O at 1.74–1.77 Å
Ge ×2 at 0.0000 0.9959 0.5000; neighbours 6 O at 1.88–1.91 Å
Ge ×4 at 0.8356 0.5005 0.9773; neighbours 4 O at 1.68–1.77 Å
O ×4 at 0.0639 0.8505 0.7371; neighbours 2 Ge at 1.74–1.88 Å, 1 Na at 2.41 Å
O ×4 at 0.3928 0.4815 0.7336; neighbours 2 Ge at 1.74–1.88 Å, 1 Na at 2.41 Å
O ×4 at 0.0441 0.1683 0.7341; neighbours 2 Ge at 1.75–1.91 Å, 1 Ca at 2.40 Å
O ×4 at 0.8458 0.4939 0.3244; neighbours 1 Ge at 1.68 Å, 1 Ca at 2.40 Å, 2 Na at 2.67 Å
O ×4 at 0.0736 0.6168 0.1854; neighbours 2 Ge at 1.77 Å, 1 Ca at 2.46 Å, 1 Na at 2.81 Å
O ×4 at 0.2687 0.5819 0.1685; neighbours 2 Ge at 1.75 Å, 2 Na at 2.46–2.90 Å
O ×4 at 0.1459 0.3093 0.1864; neighbours 2 Ge at 1.77 Å, 1 Na at 2.53 Å, 1 Ca at 2.69 Å
Volume 276.5 Å³ per formula unit, formation energy -4848 kJ/mol

### Na14Ca5Ge3P12O48
Space group P1 (No. 1), 246 atoms in the conventional cell
Cell: a = 8.870 Å, b = 15.314 Å, c = 21.552 Å, α = 89.17 °, β = 88.66 °, γ = 90.00 °
Na: neighbours 5 to 9 O at 2.14–3.05 Å
Ca: neighbours 6 to 8 O at 2.16–3.14 Å
Ge: neighbours 5 to 6 O at 1.78–2.06 Å
P: neighbours 4 O at 1.48–1.64 Å
O: neighbours 1 P at 1.48–1.64 Å, 0 to 4 Na at 2.14–3.05 Å, 0 to 2 Ca at 2.16–3.14 Å, 0 to 1 Ge at 1.78–2.06 Å
Volume 975.4 Å³ per formula unit, formation energy -20837 kJ/mol

### Na4CaGe3P6O24
Space group P1 (No. 1), 114 atoms in the conventional cell
Cell: a = 8.393 Å, b = 8.454 Å, c = 21.394 Å, α = 89.94 °, β = 89.83 °, γ = 60.33 °
Na: neighbours 6 to 8 O at 2.16–2.97 Å
Ca: neighbours 6 to 7 O at 2.13–2.60 Å
Ge: neighbours 6 O at 1.81–1.95 Å
P: neighbours 4 O at 1.48–1.58 Å
O: neighbours 1 P at 1.48–1.58 Å, 0 to 1 Ca at 2.13–2.60 Å, 0 to 3 Na at 2.16–2.97 Å, 0 to 1 Ge at 1.81–1.95 Å
Volume 439.6 Å³ per formula unit, formation energy -8958 kJ/mol

### Na7Ca3GeP5SO24
Space group P1 (No. 1), 123 atoms in the conventional cell
Cell: a = 8.818 Å, b = 8.895 Å, c = 21.917 Å, α = 89.06 °, β = 88.10 °, γ = 60.93 °
Na: neighbours 5 to 9 O at 2.16–3.05 Å
Ca: neighbours 6 to 8 O at 2.17–3.00 Å
Ge: neighbours 6 O at 1.83–2.07 Å
P: neighbours 4 O at 1.50–1.60 Å
S: neighbours 4 O at 1.44–1.51 Å
O: neighbours 0 to 1 P at 1.50–1.60 Å, 0 to 2 Ca at 2.17–3.00 Å, 0 to 4 Na at 2.16–3.05 Å, 0 to 1 S at 1.44–1.51 Å, 0 to 1 Ge at 1.83–2.07 Å
Volume 500.6 Å³ per formula unit, formation energy -10364 kJ/mol

### NaCa2Ge2PS5O24
Space group P1 (No. 1), 105 atoms in the conventional cell
Cell: a = 8.160 Å, b = 8.179 Å, c = 23.015 Å, α = 87.79 °, β = 89.93 °, γ = 61.11 °
Na: neighbours 6 to 7 O at 2.19–2.97 Å
Ca: neighbours 6 to 7 O at 2.18–2.87 Å
Ge: neighbours 5 to 6 O at 1.75–2.03 Å
P: neighbours 4 O at 1.48–1.58 Å
S: neighbours 4 O at 1.42–1.59 Å
O: neighbours 0 to 1 P at 1.48–1.58 Å, 0 to 1 Ge at 1.75–2.03 Å, 0 to 1 S at 1.42–1.59 Å, 0 to 2 Ca at 2.18–2.87 Å, 0 to 1 Na at 2.19–2.97 Å
Volume 447.9 Å³ per formula unit, formation energy -6756 kJ/mol

### NaCaGePS2O12
Space group Cc (No. 9), 216 atoms in the conventional cell
Cell: a = 14.151 Å, b = 8.372 Å, c = 23.223 Å, β = 91.99 °
Na ×4 at 0.0795 0.9626 0.4940; neighbours 5 O at 2.26–2.62 Å
Na ×4 at 0.4214 0.9701 0.8264; neighbours 6 O at 2.24–2.84 Å
Na ×4 at 0.6060 0.8647 0.1586; neighbours 6 O at 2.23–2.83 Å
Ca ×4 at 0.4971 0.5164 0.6410; neighbours 6 O at 2.18–2.31 Å
Ca ×4 at 0.3353 0.9819 0.9735; neighbours 6 O at 2.18–2.34 Å
Ca ×4 at 0.6706 0.0169 0.3058; neighbours 6 O at 2.17–2.30 Å
Ge ×4 at 0.4970 0.5120 0.3447; neighbours 6 O at 1.82–1.96 Å
Ge ×4 at 0.3278 0.0076 0.6777; neighbours 6 O at 1.80–1.99 Å
Ge ×4 at 0.6672 0.9772 0.0108; neighbours 6 O at 1.81–1.99 Å
P ×4 at 0.4708 0.7715 0.2480; neighbours 4 O at 1.48–1.58 Å
P ×4 at 0.2078 0.8327 0.5813; neighbours 4 O at 1.48–1.57 Å
P ×4 at 0.5373 0.8055 0.9134; neighbours 4 O at 1.48–1.58 Å
S ×4 at 0.1501 0.9048 0.2535; neighbours 4 O at 1.44–1.52 Å
S ×4 at 0.3668 0.3167 0.2512; neighbours 4 O at 1.42–1.52 Å
S ×4 at 0.3036 0.2871 0.5833; neighbours 4 O at 1.44–1.52 Å
S ×4 at 0.4869 0.9079 0.5865; neighbours 4 O at 1.43–1.53 Å
S ×4 at 0.6376 0.2501 0.9170; neighbours 4 O at 1.43–1.52 Å
S ×4 at 0.8221 0.8820 0.9204; neighbours 4 O at 1.43–1.52 Å
O ×4 at 0.4388 0.6602 0.2986; neighbours 1 P at 1.58 Å, 1 Ge at 1.82 Å
O ×4 at 0.1091 0.0113 0.2994; neighbours 1 S at 1.52 Å, 1 Ge at 1.93 Å
O ×4 at 0.4353 0.3354 0.3028; neighbours 1 S at 1.52 Å, 1 Ge at 1.96 Å, 1 Na at 2.62 Å
O ×4 at 0.5156 0.3167 0.7007; neighbours 1 P at 1.48 Å, 1 Ca at 2.18 Å, 1 Na at 2.23 Å
O ×4 at 0.8860 0.0745 0.7059; neighbours 1 S at 1.42 Å, 1 Ca at 2.27 Å
O ×4 at 0.5766 0.6529 0.7145; neighbours 1 S at 1.44 Å, 1 Ca at 2.31 Å
O ×4 at 0.2711 0.1695 0.6283; neighbours 1 S at 1.52 Å, 1 Ge at 1.93 Å
O ×4 at 0.4486 0.0024 0.6370; neighbours 1 S at 1.53 Å, 1 Ge at 1.98 Å, 1 Na at 2.52 Å
O ×4 at 0.2807 0.8465 0.6339; neighbours 1 P at 1.57 Å, 1 Ge at 1.80 Å
O ×4 at 0.3625 0.7909 0.0425; neighbours 1 S at 1.44 Å, 1 Ca at 2.29 Å
O ×4 at 0.2278 0.0631 0.0318; neighbours 1 P at 1.48 Å, 1 Ca at 2.18 Å, 1 Na at 2.26 Å
O ×4 at 0.4152 0.1256 0.0435; neighbours 1 S at 1.43 Å, 1 Ca at 2.29 Å
O ×4 at 0.6048 0.1338 0.9625; neighbours 1 S at 1.52 Å, 1 Ge at 1.92 Å
O ×4 at 0.7813 0.9788 0.9692; neighbours 1 S at 1.52 Å, 1 Ge at 1.91 Å
O ×4 at 0.6051 0.8184 0.9690; neighbours 1 P at 1.58 Å, 1 Ge at 1.85 Å, 1 Na at 2.45 Å
O ×4 at 0.6952 0.8258 0.3757; neighbours 1 S at 1.43 Å, 1 Ca at 2.30 Å
O ×4 at 0.5639 0.0884 0.3654; neighbours 1 P at 1.48 Å, 1 Ca at 2.17 Å, 1 Na at 2.24 Å
O ×4 at 0.7504 0.1547 0.3776; neighbours 1 S at 1.43 Å, 1 Ca at 2.29 Å
O ×4 at 0.5461 0.6914 0.3905; neighbours 1 S at 1.50 Å, 1 Ge at 1.96 Å
O ×4 at 0.5535 0.3758 0.3969; neighbours 1 P at 1.58 Å, 1 Ge at 1.83 Å, 1 Na at 2.39 Å
O ×4 at 0.8940 0.0057 0.3971; neighbours 1 S at 1.50 Å, 1 Ge at 1.93 Å
O ×4 at 0.8508 0.9207 0.6103; neighbours 1 S at 1.44 Å, 1 Ca at 2.31 Å
O ×4 at 0.5326 0.7648 0.6079; neighbours 1 S at 1.44 Å, 1 Ca at 2.28 Å
O ×4 at 0.6079 0.3618 0.5999; neighbours 1 P at 1.51 Å, 1 Ca at 2.27 Å, 2 Na at 2.34–2.62 Å
O ×4 at 0.3730 0.1558 0.7274; neighbours 1 P at 1.57 Å, 1 Ge at 1.80 Å, 1 Na at 2.84 Å
O ×4 at 0.3851 0.8537 0.7339; neighbours 1 S at 1.51 Å, 1 Ge at 1.99 Å, 1 Na at 2.40 Å
O ×4 at 0.2153 0.9859 0.7223; neighbours 1 S at 1.50 Å, 1 Ge at 1.94 Å
O ×4 at 0.1863 0.8821 0.9451; neighbours 1 S at 1.45 Å, 1 Na at 2.32 Å, 1 Ca at 2.34 Å
O ×4 at 0.3681 0.2400 0.9424; neighbours 1 S at 1.44 Å, 1 Ca at 2.33 Å
O ×4 at 0.4360 0.8338 0.9271; neighbours 1 P at 1.50 Å, 1 Ca at 2.20 Å, 1 Na at 2.60 Å
O ×4 at 0.7119 0.1605 0.0543; neighbours 1 S at 1.51 Å, 1 Ge at 1.93 Å
O ×4 at 0.7192 0.8483 0.0661; neighbours 1 P at 1.57 Å, 1 Ge at 1.81 Å, 1 Na at 2.73 Å
O ×4 at 0.5598 0.9800 0.0643; neighbours 1 S at 1.50 Å, 1 Ge at 1.99 Å, 1 Na at 2.46 Å
O ×4 at 0.5340 0.9046 0.2698; neighbours 1 P at 1.51 Å, 1 Ca at 2.28 Å, 2 Na at 2.35–2.83 Å
O ×4 at 0.7031 0.2764 0.2799; neighbours 1 S at 1.44 Å, 1 Ca at 2.30 Å
O ×4 at 0.7708 0.8314 0.2695; neighbours 1 S at 1.44 Å, 1 Ca at 2.28 Å
Volume 229.1 Å³ per formula unit, formation energy -3667 kJ/mol